## Crystal structures (calculated, machine-learned potential, ±0.05 eV per atom)

CsNbN2
Space group Pbca (No. 61), 64 atoms in the conventional cell
Cell: a = 6.131 Å, b = 12.372 Å, c = 17.406 Å
Cs ×8 at 0.2500 0.5030 0.4383; neighbours 11 N at 3.18–4.07 Å
Cs ×8 at 0.2836 0.7529 0.3127; neighbours 11 N at 3.29–4.08 Å
Nb ×8 at 0.7511 0.5024 0.3118; neighbours 4 N at 1.93 Å
Nb ×8 at 0.7739 0.7559 0.4374; neighbours 4 N at 1.93 Å
N ×8 at 0.0569 0.7738 0.4844; neighbours 2 Nb at 1.93 Å, 5 Cs at 3.18–3.92 Å
N ×8 at 0.6968 0.8883 0.3853; neighbours 2 Nb at 1.93 Å, 5 Cs at 3.22–3.87 Å
N ×8 at 0.7853 0.6402 0.3629; neighbours 2 Nb at 1.93 Å, 6 Cs at 3.36–3.92 Å
N ×8 at 0.5415 0.9902 0.2287; neighbours 2 Nb at 1.93 Å, 6 Cs at 3.18–4.08 Å
Volume 82.5 Å³ per formula unit, formation energy -3.22 eV per formula unit

CsNiN
Space group P-6m2 (No. 187), 3 atoms in the conventional cell
Cell: a = 5.461 Å, c = 3.456 Å
Cs ×1 at 0.0000 0.0000 0.0000; neighbours 3 N at 3.15 Å
Ni ×1 at 0.6667 0.3333 0.5000; neighbours 2 N at 1.73 Å
N ×1 at 0.6667 0.3333 0.0000; neighbours 2 Ni at 1.73 Å, 3 Cs at 3.15 Å
Volume 89.3 Å³ per formula unit, formation energy 0.51 eV per formula unit
Same arrangement of atoms: RbZnN

Cs2NiN4O12
Space group P-1 (No. 2), 38 atoms in the conventional cell
Cell: a = 6.223 Å, b = 7.622 Å, c = 13.015 Å, α = 88.52 °, β = 78.77 °, γ = 72.15 °
Cs ×2 at 0.3343 0.7800 0.4031; neighbours 13 O at 3.02–3.79 Å
Cs ×2 at 0.8488 0.2980 0.9208; neighbours 13 O at 3.06–3.87 Å
Ni ×2 at 0.0597 0.2351 0.2649; neighbours 6 O at 2.00–2.11 Å
N ×2 at 0.7394 0.4682 0.2044; neighbours 3 O at 1.21–1.28 Å
N ×2 at 0.8081 0.9591 0.3106; neighbours 3 O at 1.23–1.29 Å
N ×2 at 0.5047 0.8785 0.8776; neighbours 3 O at 1.23–1.28 Å
N ×2 at 0.1936 0.3481 0.4097; neighbours 3 O at 1.21–1.28 Å
O ×2 at 0.0260 0.9950 0.7477; neighbours 1 N at 1.29 Å, 1 Ni at 2.00 Å, 2 Cs at 3.06–3.32 Å
O ×2 at 0.8819 0.7911 0.5835; neighbours 1 N at 1.28 Å, 1 Ni at 2.07 Å, 2 Cs at 3.13–3.28 Å
O ×2 at 0.6317 0.9374 0.8038; neighbours 1 N at 1.28 Å, 1 Ni at 2.02 Å, 2 Cs at 3.42–3.87 Å
O ×2 at 0.5674 0.7141 0.9000; neighbours 1 N at 1.24 Å, 2 Cs at 3.15 Å
O ×2 at 0.1980 0.1984 0.7033; neighbours 1 N at 1.23 Å, 3 Cs at 3.02–3.79 Å
O ×2 at 0.3234 0.9888 0.9237; neighbours 1 N at 1.23 Å, 2 Cs at 3.17–3.22 Å
O ×2 at 0.5902 0.5879 0.1730; neighbours 1 N at 1.21 Å, 4 Cs at 3.08–3.82 Å
O ×2 at 0.7267 0.4258 0.2993; neighbours 1 N at 1.26 Å, 1 Ni at 2.11 Å, 1 Cs at 3.15 Å
O ×2 at 0.3325 0.9304 0.6227; neighbours 1 N at 1.23 Å, 2 Cs at 3.10–3.43 Å
O ×2 at 0.1963 0.4256 0.3227; neighbours 1 N at 1.26 Å, 1 Ni at 2.11 Å, 2 Cs at 3.32–3.77 Å
O ×2 at 0.9257 0.3769 0.1426; neighbours 1 N at 1.28 Å, 1 Ni at 2.07 Å, 2 Cs at 3.12–3.22 Å
O ×2 at 0.7445 0.5983 0.5174; neighbours 1 N at 1.21 Å, 2 Cs at 3.14–3.18 Å
Volume 288.0 Å³ per formula unit, formation energy -15.29 eV per formula unit